Crystal structure (computed, from a machine-learned potential, ±0.03 eV/atom)

### Sr2Cu3YO7
Space group Ima2 (No. 46), 52 atoms in the conventional cell
Cell: a = 22.935 Å, b = 5.348 Å, c = 5.374 Å
Sr ×8 at 0.3487 0.9978 0.0161
Y ×4 at 0.5000 0.5000 0.5104
Cu ×4 at 0.2500 0.4379 0.9851
Cu ×8 at 0.4269 0.0008 0.5112
O ×4 at 0.2500 0.0910 0.1397
O ×8 at 0.4366 0.7511 0.2596
O ×8 at 0.4383 0.2496 0.7615
O ×8 at 0.3286 0.4938 0.0168
Volume 164.8 Å³ per formula unit, formation energy -2.087 eV/atom